# Mixtures of solids and their lowest-energy products at 0 K (calculated, from a machine-learned potential)

ZrO2 + TcO2: no products of lower energy found
OsCl4 + 4 Tl → Os + 4 TlCl   -5.90 ± 0.18 eV
Sb2S3 + H2S: no products of lower energy found
EuF3 + UF6: no products of lower energy found
IrO2 + OsO2: no products of lower energy found
BeSe + PbSe: no products of lower energy found
ThS2 + EuS: no products of lower energy found
TcBr4 + HfBr4: no products of lower energy found


# Median bond lengths in relaxed crystals

- Zr(IV)–O: neighbours 5, average length, median 2.00 Å, average length, middle 80% 1.99–2.04 Å, crystals 9, example Y6Zr22O53
- Zr(IV)–O: neighbours 6, average length, median 2.08 Å, average length, middle 80% 2.06–2.10 Å, crystals 263, example Na5Ca6Nd5Zr16O48
- Zr(IV)–O: neighbours 7, average length, median 2.15 Å, average length, middle 80% 2.14–2.19 Å, crystals 20, example Sc2Zr5O13
- Zr(IV)–O: neighbours 8, average length, median 2.22 Å, average length, middle 80% 2.17–2.25 Å, crystals 19, example ZrP4O12